# Crystal structure (calculated, ±5 kJ/mol per atom)

### ScRe2Si3
Space group Fmm2 (No. 42), 96 atoms in the conventional cell
Cell: a = 14.464 Å, b = 19.195 Å, c = 5.163 Å
Sc ×16 at 0.3247 0.6342 0.4887
Re ×16 at 0.1119 0.7024 0.4834
Re ×8 at 0.5000 0.5873 0.2428
Re ×8 at 0.2319 0.0000 0.7184
Si ×16 at 0.1445 0.5753 0.4941
Si ×8 at 0.2500 0.7500 0.2333
Si ×8 at 0.5000 0.8811 0.2471
Si ×8 at 0.0000 0.7094 0.8507
Si ×8 at 0.3912 0.0000 0.9129
Volume 89.6 Å³ per formula unit, formation energy -291 kJ/mol

---

# Sc6ReO12 polymorphs (±7 meV/atom)

A) R-3, 212.7 Å³ per formula unit, energy above the lowest 0 meV/atom
   Sc: 7 O at 2.03–2.66 Å
   Re: 6 O at 1.91 Å
   O: 3 to 4 Sc at 2.03–2.66 Å, 0 to 1 Re at 1.91 Å

B) P-1, 212.9 Å³ per formula unit, energy above the lowest 0 meV/atom
   Sc: 7 O at 2.03–2.77 Å
   Re: 6 O at 1.86–1.95 Å
   O: 3 to 4 Sc at 2.03–2.77 Å, 0 to 1 Re at 1.86–1.95 Å

---

# Sc3Re2Si3 polymorphs (±5 kJ/mol)

A) P1, 137.0 Å³ per formula unit, energy above the lowest 37.0 kJ/mol; a = 5.274 Å, b = 10.061 Å, c = 11.077 Å, α = 80.5 °, β = 76.3 °, γ = 75.0 °
   Sc: 4 to 7 Si at 2.52–3.50 Å, 3 to 5 Re at 2.76–3.95 Å, 6 Sc at 3.15–4.15 Å
   Re: 2 to 6 Si at 2.35–2.69 Å, 5 to 8 Sc at 2.76–3.95 Å, 1 to 3 Re at 2.53–3.38 Å
   Si: 2 to 4 Re at 2.35–2.69 Å, 0 to 2 Si at 2.44–2.66 Å, 4 to 6 Sc at 2.52–3.50 Å

B) C2/c, 134.6 Å³ per formula unit, energy above the lowest 0.0 kJ/mol; a = 19.401 Å, b = 5.232 Å, c = 13.700 Å, β = 129.3 °
   Sc: 5 to 6 Si at 2.73–3.29 Å, 4 to 5 Re at 2.90–3.49 Å, 6 Sc at 3.19–3.95 Å
   Re: 4 Si at 2.38–2.58 Å, 6 to 7 Sc at 2.90–3.49 Å, 2 to 3 Re at 2.62–3.69 Å
   Si: 2 to 4 Re at 2.38–2.58 Å, 0 to 1 Si at 2.54 Å, 5 to 6 Sc at 2.73–3.29 Å

---

# Crystal structure (±0.7 kcal/mol per atom)

Ca2ScReO6
Space group P-1 (No. 2), 20 atoms in the conventional cell
Cell: a = 5.451 Å, b = 5.619 Å, c = 7.756 Å, α = 90.02 °, β = 90.12 °, γ = 90.70 °
Ca ×2 at 0.4889 0.0497 0.7496; neighbours 8 O at 2.33–2.73 Å
Ca ×2 at 0.0173 0.5534 0.7503; neighbours 8 O at 2.34–2.78 Å
Sc ×1 at 0.0000 0.0000 0.0000; neighbours 6 O at 2.08 Å
Sc ×1 at 0.5000 0.5000 0.5000; neighbours 6 O at 2.07–2.09 Å
Re ×1 at 0.0000 0.0000 0.5000; neighbours 6 O at 1.95–1.99 Å
Re ×1 at 0.5000 0.5000 0.0000; neighbours 6 O at 1.95–2.00 Å
O ×2 at 0.5957 0.4721 0.7593; neighbours 1 Re at 1.95 Å, 1 Sc at 2.08 Å, 2 Ca at 2.34–2.44 Å
O ×2 at 0.9063 0.9667 0.7407; neighbours 1 Re at 1.95 Å, 1 Sc at 2.08 Å, 2 Ca at 2.33–2.41 Å
O ×2 at 0.8063 0.7146 0.4467; neighbours 1 Re at 1.95 Å, 1 Sc at 2.09 Å, 3 Ca at 2.36–2.78 Å
O ×2 at 0.2915 0.7992 0.5479; neighbours 1 Re at 1.99 Å, 1 Sc at 2.07 Å, 3 Ca at 2.35–2.73 Å
O ×2 at 0.2118 0.3033 0.9505; neighbours 1 Re at 1.95 Å, 1 Sc at 2.08 Å, 3 Ca at 2.35–2.76 Å
O ×2 at 0.6964 0.2099 0.0492; neighbours 1 Re at 2.00 Å, 1 Sc at 2.08 Å, 3 Ca at 2.36–2.73 Å
Volume 118.8 Å³ per formula unit, formation energy -681 kcal/mol